Relaxed crystal structures (calculated, from a machine-learned potential, ±3 kJ/mol per atom)

Na7Ca2Ga2P5SO24
Space group P1 (No. 1), 123 atoms in the conventional cell
Cell: a = 8.886 Å, b = 8.895 Å, c = 21.500 Å, α = 89.45 °, β = 89.19 °, γ = 60.50 °
Na: neighbours 6 to 8 O at 2.18–3.05 Å
Ca: neighbours 6 to 8 O at 2.22–3.12 Å
Ga: neighbours 5 to 6 O at 1.85–2.32 Å
P: neighbours 4 O at 1.51–1.58 Å
S: neighbours 4 O at 1.45–1.51 Å
O: neighbours 0 to 1 S at 1.45–1.51 Å, 0 to 1 Ga at 1.85–2.32 Å, 0 to 4 Na at 2.18–3.05 Å, 0 to 1 P at 1.51–1.58 Å, 0 to 2 Ca at 2.22–3.12 Å
Volume 492.9 Å³ per formula unit, formation energy -10196 kJ/mol

Na5Ca2Ga2P3S3O24
Space group P1 (No. 1), 117 atoms in the conventional cell
Cell: a = 8.664 Å, b = 8.845 Å, c = 22.413 Å, α = 87.35 °, β = 82.32 °, γ = 60.90 °
Na: neighbours 4 to 8 O at 2.18–3.05 Å
Ca: neighbours 6 to 8 O at 2.22–2.98 Å
Ga: neighbours 4 to 6 O at 1.78–2.17 Å
P: neighbours 4 O at 1.49–1.61 Å
S: neighbours 4 O at 1.42–1.54 Å
O: neighbours 0 to 1 P at 1.49–1.61 Å, 0 to 1 Ca at 2.22–2.98 Å, 0 to 3 Na at 2.18–3.05 Å, 0 to 1 S at 1.42–1.54 Å, 0 to 1 Ga at 1.78–2.17 Å
Volume 495.6 Å³ per formula unit, formation energy -8913 kJ/mol